Isostructural CaMO3, M = Ti, Cr, Mn and Co, Pnma (No. 62) (calculated, ±3 kJ/mol per atom)

| compound | a (Å) | b (Å) | c (Å) | volume per formula unit (Å³) | M–O distance (Å) | formation energy from the elements (kJ/mol) |
| --- | --- | --- | --- | --- | --- | --- |
| CaTiO3 | 5.430 | 7.601 | 5.349 | 55.2 | 1.94 | -1666 |
| CaCrO3 | 5.345 | 7.420 | 5.240 | 52.0 | 1.88 | -1267 |
| CaMnO3 | 5.276 | 7.420 | 5.237 | 51.3 | 1.89 | -1225 |
| CaCoO3 | 5.280 | 7.353 | 5.205 | 50.5 | 1.88 | -920 |

* * *

Isostructural CaL2O4, L = Sc, Ti, Cr, Fe, Co and Cu, Pnma (No. 62)

- CaSc2O4: a 9.420 Å, b 3.129 Å, c 11.075 Å, volume per formula unit 81.6 Å³, L–O distance 2.05 Å, formation energy -2571 kJ/mol
- CaTi2O4: a 9.241 Å, b 3.081 Å, c 10.762 Å, volume per formula unit 76.6 Å³, L–O distance 1.95 Å, formation energy -2177 kJ/mol
- CaCr2O4: a 9.043 Å, b 2.965 Å, c 10.585 Å, volume per formula unit 70.9 Å³, L–O distance 1.98 Å, formation energy -1824 kJ/mol
- CaFe2O4: a 9.168 Å, b 3.004 Å, c 10.638 Å, volume per formula unit 73.2 Å³, L–O distance 1.97 Å, formation energy -1497 kJ/mol
- CaCo2O4: a 8.752 Å, b 2.893 Å, c 10.239 Å, volume per formula unit 64.8 Å³, L–O distance 1.89 Å, formation energy -1293 kJ/mol
- CaCu2O4: a 8.955 Å, b 2.980 Å, c 10.512 Å, volume per formula unit 70.1 Å³, L–O distance 1.98 Å, formation energy -874 kJ/mol